Relaxed crystal structure (calculated, ±5 kJ/mol per atom)

MgCd
Space group Cm (No. 8), 12 atoms in the conventional cell
Cell: a = 11.602 Å, b = 3.147 Å, c = 7.284 Å, β = 106.66 °
Mg ×2 at 0.8894 0.5000 0.2698
Mg ×2 at 0.6662 0.0000 0.3341
Mg ×2 at 0.5565 0.5000 0.6218
Cd ×2 at 0.9988 0.0000 0.0005
Cd ×2 at 0.8318 0.5000 0.6568
Cd ×2 at 0.7236 0.0000 0.9503
Volume 42.5 Å³ per formula unit, formation energy -8 kJ/mol

---

Relaxed crystal structure (±3 kJ/mol per atom)

### LiBa9Si10CCl7O28
Space group Pmmn (No. 59), 112 atoms in the conventional cell, origin choice 2
Cell: a = 11.553 Å, b = 17.614 Å, c = 9.340 Å
Ba ×4 at 0.9586 0.2500 0.0124
Ba ×8 at 0.5463 0.3934 0.6040
Ba ×4 at 0.2500 0.3895 0.2933
Ba ×2 at 0.7500 0.7500 0.2688
Li ×2 at 0.7500 0.2500 0.5428
Si ×4 at 0.2500 0.8386 0.7139
Si ×8 at 0.8857 0.5924 0.0693
Si ×8 at 0.0313 0.5653 0.7952
C ×2 at 0.7500 0.2500 0.7824
Cl ×4 at 0.9179 0.7500 0.5548
Cl ×4 at 0.2500 0.0744 0.6046
Cl ×4 at 0.2500 0.9401 0.1999
Cl ×2 at 0.7500 0.7500 0.9068
O ×8 at 0.9299 0.5133 0.1335
O ×8 at 0.0302 0.4473 0.3541
O ×8 at 0.0586 0.1057 0.0916
O ×8 at 0.8634 0.1264 0.2069
O ×4 at 0.1531 0.7500 0.2871
O ×4 at 0.7500 0.3462 0.4546
O ×8 at 0.0757 0.3386 0.8334
O ×4 at 0.2500 0.4137 0.9658
O ×2 at 0.2500 0.7500 0.7686
O ×2 at 0.2500 0.7500 0.0812
Volume 950.3 Å³ per formula unit, formation energy -17144 kJ/mol